Relaxed crystal structure (computed, ±1.2 kcal/mol per atom)

### Ba3Al2Ge2
Space group Immm (No. 71), 14 atoms in the conventional cell
Cell: a = 4.336 Å, b = 5.094 Å, c = 19.826 Å
Ba ×4; neighbours 5 Ge at 3.48–3.57 Å, 2 Al at 3.48 Å, 10 Ba at 4.24–5.09 Å
Ba ×2; neighbours 8 Al at 3.58 Å, 4 Ge at 3.70 Å, 8 Ba at 4.25–5.09 Å
Al ×4; neighbours 1 Al at 2.56 Å, 2 Ge at 2.59 Å, 6 Ba at 3.48–3.58 Å
Ge ×4; neighbours 2 Al at 2.59 Å, 7 Ba at 3.48–3.70 Å
Volume 219.0 Å³ per formula unit, formation energy -92 kcal/mol